Crystal structures (computed, ±0.05 eV per atom)

### HfCo3
Space group P6_3/mmc (No. 194), 8 atoms in the conventional cell
Cell: a = 5.308 Å, c = 4.233 Å
Hf ×2 at 0.6667 0.3333 0.2500; neighbours 12 Co at 2.66–2.68 Å, 8 Hf at 3.72–4.23 Å
Co ×6 at 0.3091 0.1546 0.7500; neighbours 8 Co at 2.46–2.85 Å, 4 Hf at 2.66–2.68 Å
Volume 51.6 Å³ per formula unit, formation energy -0.83 eV per formula unit

---

### Mg14NiCu
Space group P-6m2 (No. 187), 16 atoms in the conventional cell
Cell: a = 6.187 Å, c = 9.806 Å
Mg ×3 at 0.0001 0.5000 0.0000; neighbours 10 Mg at 3.02–3.09 Å, 2 Cu at 3.09 Å
Mg ×3 at 0.9978 0.4989 0.5000; neighbours 10 Mg at 3.03–3.11 Å, 2 Ni at 3.09 Å
Mg ×6 at 0.1590 0.8410 0.2541; neighbours 10 Mg at 2.95–3.24 Å, 1 Ni at 2.95 Å, 1 Cu at 3.02 Å
Mg ×2 at 0.6667 0.3333 0.2489; neighbours 12 Mg at 3.02–3.09 Å
Cu ×1 at 0.0000 0.0000 0.0000; neighbours 12 Mg at 3.02–3.09 Å
Ni ×1 at 0.0000 0.0000 0.5000; neighbours 12 Mg at 2.95–3.09 Å
Volume 325.0 Å³ per formula unit, formation energy 0.62 eV per formula unit

---

### CaH8Cl2O4
Space group P2_1/c (No. 14), 30 atoms in the conventional cell
Cell: a = 6.121 Å, b = 7.491 Å, c = 8.841 Å, β = 110.66 °
Ca ×2 at 0.5000 0.5000 0.5000; neighbours 4 O at 2.33 Å, 2 Cl at 2.74 Å
H ×4 at 0.6016 0.4347 0.1938; neighbours 1 O at 0.97 Å
H ×4 at 0.3937 0.5645 0.1434; neighbours 1 O at 0.97 Å
H ×4 at 0.1014 0.2621 0.4870; neighbours 1 O at 0.97 Å
H ×4 at 0.9046 0.7786 0.1868; neighbours 1 O at 0.97 Å
Cl ×4 at 0.1910 0.7788 0.4237; neighbours 1 Ca at 2.74 Å
O ×4 at 0.4962 0.4979 0.2352; neighbours 2 H at 0.97 Å, 1 Ca at 2.33 Å
O ×4 at 0.1993 0.2904 0.4247; neighbours 2 H at 0.97 Å, 1 Ca at 2.33 Å
Volume 189.7 Å³ per formula unit, formation energy -21.93 eV per formula unit

---

### Mg6VH16
Space group I-4 (No. 82), 46 atoms in the conventional cell
Cell: a = 6.615 Å, c = 9.464 Å
Mg ×8 at 0.7610 0.7277 0.4877; neighbours 7 H at 1.86–2.09 Å
Mg ×4 at 0.0000 0.0000 0.2601; neighbours 6 H at 1.91–1.95 Å
V ×2 at 0.5000 0.0000 0.7500; neighbours 8 H at 1.69 Å
H ×8 at 0.9116 0.7292 0.3022; neighbours 1 V at 1.70 Å, 2 Mg at 1.93–2.02 Å
H ×8 at 0.5431 0.8602 0.6030; neighbours 1 V at 1.69 Å, 2 Mg at 2.01–2.09 Å
H ×8 at 0.0118 0.2092 0.5943; neighbours 3 Mg at 1.86–2.04 Å
H ×8 at 0.4882 0.3069 0.3892; neighbours 3 Mg at 1.91–2.02 Å
Volume 207.1 Å³ per formula unit, formation energy -4.57 eV per formula unit

---

### Sc2CuGa
Space group Fm-3m (No. 225), 16 atoms in the conventional cell
Cell: a = 6.592 Å
Sc ×8 at 0.2500 0.7500 0.7500; neighbours 4 Cu at 2.85 Å, 4 Ga at 2.85 Å, 6 Sc at 3.30 Å
Ga ×4 at 0.0000 0.0000 0.0000; neighbours 8 Sc at 2.85 Å
Cu ×4 at 0.0000 0.5000 0.0000; neighbours 8 Sc at 2.85 Å
Volume 71.6 Å³ per formula unit, formation energy -1.94 eV per formula unit

---

### K2S5O16
Space group Pbcn (No. 60), 92 atoms in the conventional cell
Cell: a = 9.131 Å, b = 10.578 Å, c = 14.398 Å
K ×8 at 0.7377 0.0139 0.0403; neighbours 8 O at 2.70–2.95 Å
S ×4 at 0.5000 0.1687 0.2500; neighbours 4 O at 1.41–1.58 Å
S ×8 at 0.7233 0.3504 0.2881; neighbours 4 O at 1.41–1.66 Å
S ×8 at 0.4302 0.7486 0.0788; neighbours 4 O at 1.42–1.80 Å
O ×8 at 0.1022 0.6047 0.3060; neighbours 1 S at 1.41 Å, 1 K at 2.71 Å
O ×8 at 0.2113 0.8692 0.3085; neighbours 1 S at 1.41 Å, 1 K at 2.70 Å
O ×8 at 0.2147 0.9512 0.1479; neighbours 1 S at 1.41 Å, 1 K at 2.77 Å
O ×8 at 0.4735 0.3538 0.9029; neighbours 1 S at 1.42 Å, 1 K at 2.70 Å
O ×8 at 0.5811 0.2622 0.3189; neighbours 2 S at 1.58–1.66 Å
O ×8 at 0.8513 0.2622 0.3074; neighbours 2 S at 1.52–1.80 Å
O ×8 at 0.9927 0.3712 0.4341; neighbours 1 S at 1.43 Å, 2 K at 2.72–2.87 Å
O ×8 at 0.8033 0.2230 0.4768; neighbours 1 S at 1.43 Å, 2 K at 2.73–2.95 Å
Volume 347.7 Å³ per formula unit, formation energy -35.96 eV per formula unit